Crystal structures (calculated, ±0.03 eV/atom)

### Rb2CuTaS2
Space group P1 (No. 1), 24 atoms in the conventional cell
Cell: a = 5.172 Å, b = 9.236 Å, c = 15.230 Å, α = 97.02 °, β = 94.80 °, γ = 99.73 °
Rb ×1; neighbours 5 S at 3.23–3.65 Å
Rb ×1; neighbours 5 S at 3.13–3.86 Å
Rb ×1; neighbours 5 S at 3.30–3.56 Å
Rb ×1; neighbours 6 S at 3.41–3.98 Å
Rb ×1; neighbours 5 S at 3.09–3.64 Å
Rb ×1; neighbours 5 S at 3.28–3.74 Å
Rb ×1; neighbours 4 S at 3.18–3.30 Å
Rb ×1; neighbours 5 S at 3.16–3.37 Å
Ta ×1; neighbours 2 S at 2.30–2.33 Å, 3 Cu at 2.63–2.76 Å, 1 Ta at 2.80 Å
Ta ×1; neighbours 2 S at 2.32–2.36 Å, 3 Cu at 2.49–2.73 Å, 1 Ta at 2.80 Å
Ta ×1; neighbours 2 S at 2.29–2.36 Å, 3 Cu at 2.54–2.72 Å, 1 Ta at 2.81 Å
Ta ×1; neighbours 2 S at 2.29–2.35 Å, 3 Cu at 2.53–2.74 Å, 1 Ta at 2.81 Å
Cu ×1; neighbours 1 Cu at 2.44 Å, 1 S at 2.49 Å, 3 Ta at 2.49–2.76 Å
Cu ×1; neighbours 1 S at 2.26 Å, 1 Cu at 2.44 Å, 3 Ta at 2.60–2.73 Å
Cu ×1; neighbours 1 S at 2.31 Å, 1 Cu at 2.45 Å, 3 Ta at 2.53–2.72 Å
Cu ×1; neighbours 1 S at 2.31 Å, 1 Cu at 2.45 Å, 3 Ta at 2.54–2.74 Å
S ×1; neighbours 1 Ta at 2.33 Å, 1 Cu at 2.49 Å, 5 Rb at 3.18–3.53 Å
S ×1; neighbours 1 Cu at 2.26 Å, 1 Ta at 2.36 Å, 4 Rb at 3.16–3.54 Å
S ×1; neighbours 1 Cu at 2.31 Å, 1 Ta at 2.36 Å, 5 Rb at 3.29–3.74 Å
S ×1; neighbours 1 Ta at 2.30 Å, 6 Rb at 3.13–3.64 Å
S ×1; neighbours 1 Ta at 2.29 Å, 5 Rb at 3.25–3.87 Å
S ×1; neighbours 1 Ta at 2.32 Å, 5 Rb at 3.09–3.86 Å
S ×1; neighbours 1 Ta at 2.29 Å, 5 Rb at 3.23–3.98 Å
S ×1; neighbours 1 Cu at 2.31 Å, 1 Ta at 2.35 Å, 5 Rb at 3.27–3.62 Å
Volume 176.9 Å³ per formula unit, formation energy −0.680 eV/atom

### Kr
Space group Fm-3m (No. 225), 4 atoms in the conventional cell
Cell: a = 5.653 Å
Kr ×4
Volume 45.2 Å³ per formula unit, formation energy 0.000 eV/atom